Relaxed crystal structures (calculated, from a machine-learned potential, ±0.05 eV per atom)

Li2SrIn
Space group Fm-3m (No. 225), 16 atoms in the conventional cell
Cell: a = 7.285 Å
Sr ×4 at 0.5000 0.0000 0.0000; neighbours 8 Li at 3.15 Å, 6 In at 3.64 Å
Li ×8 at 0.2500 0.7500 0.2500; neighbours 4 In at 3.15 Å, 4 Sr at 3.15 Å
In ×4 at 0.0000 0.0000 0.0000; neighbours 8 Li at 3.15 Å, 6 Sr at 3.64 Å
Volume 96.7 Å³ per formula unit, formation energy -1.03 eV per formula unit
Same arrangement of atoms: Mg2PmPr, PmLuTl2, MgErZn2, YbPmAg2

LiTbIn2
Space group Fm-3m (No. 225), 16 atoms in the conventional cell
Cell: a = 7.167 Å
Li ×4 at 0.0000 0.0000 0.5000; neighbours 8 In at 3.10 Å, 6 Tb at 3.58 Å
Tb ×4 at 0.5000 0.0000 0.5000; neighbours 8 In at 3.10 Å, 6 Li at 3.58 Å
In ×8 at 0.2500 0.2500 0.2500; neighbours 4 Tb at 3.10 Å, 4 Li at 3.10 Å
Volume 92.0 Å³ per formula unit, formation energy -1.72 eV per formula unit
Same arrangement of atoms: CaEuTl2, LiErIn2, DyYIn2, DyLuZn2

LiY2In
Space group P4/mmm (No. 123), 4 atoms in the conventional cell
Cell: a = 5.144 Å, c = 3.864 Å
Li ×1 at 0.5000 0.5000 0.5000; neighbours 8 Y at 3.22 Å
Y ×2 at 0.0000 0.5000 0.0000; neighbours 4 Li at 3.22 Å, 4 In at 3.22 Å, 6 Y at 3.64–3.86 Å
In ×1 at 0.0000 0.0000 0.5000; neighbours 8 Y at 3.22 Å
Volume 102.2 Å³ per formula unit, formation energy -1.35 eV per formula unit
Same arrangement of atoms: Sr2AgHg, Ca2HgGe, Ba2MgCd, Ba2PdPt